# CuV2P2O14 polymorphs (computed, from a machine-learned potential, ±3 kcal/mol)

a) P1, 252.3 Å³ per formula unit, relative energy 0.4 kcal/mol
   V: 6 O at 1.56–2.44 Å
   Cu: 6 O at 1.83–2.43 Å
   P: 4 O at 1.50–1.58 Å
   O: 0 to 1 P at 1.50–1.58 Å, 0 to 1 V at 1.56–2.44 Å, 0 to 1 Cu at 1.83–2.43 Å, 0 to 1 O at 1.21 Å

b) P2_1, 253.1 Å³ per formula unit, relative energy 0.0 kcal/mol
   V: 6 O at 1.56–2.44 Å
   Cu: 5 O at 1.84–2.27 Å
   P: 4 O at 1.50–1.57 Å
   O: 0 to 1 P at 1.50–1.57 Å, 0 to 1 V at 1.56–2.44 Å, 0 to 1 Cu at 1.84–2.27 Å, 0 to 1 O at 1.21 Å

* * *

# Relaxed crystal structures (±0.05 eV per atom)

Mg14CuVO16
Space group P4/mmm (No. 123), 32 atoms in the conventional cell
Cell: a = 8.423 Å, c = 4.190 Å
Mg ×2 at 0.0000 0.5000 0.0000; neighbours 6 O at 1.96–2.20 Å
Mg ×4 at 0.0000 0.2454 0.5000; neighbours 6 O at 2.07–2.14 Å
Mg ×4 at 0.5000 0.2461 0.5000; neighbours 6 O at 2.07–2.14 Å
Mg ×4 at 0.2426 0.2426 0.0000; neighbours 6 O at 2.05–2.17 Å
V ×1 at 0.5000 0.5000 0.0000; neighbours 6 O at 2.01–2.09 Å
Cu ×1 at 0.0000 0.0000 0.0000; neighbours 6 O at 2.09–2.25 Å
O ×4 at 0.2674 0.0000 0.0000; neighbours 5 Mg at 1.96–2.10 Å, 1 Cu at 2.25 Å
O ×4 at 0.2616 0.5000 0.0000; neighbours 1 V at 2.01 Å, 5 Mg at 2.10–2.20 Å
O ×4 at 0.2510 0.2510 0.5000; neighbours 6 Mg at 2.10–2.11 Å
O ×1 at 0.0000 0.0000 0.5000; neighbours 4 Mg at 2.07 Å, 2 Cu at 2.09 Å
O ×2 at 0.0000 0.5000 0.5000; neighbours 6 Mg at 2.07–2.14 Å
O ×1 at 0.5000 0.5000 0.5000; neighbours 2 V at 2.09 Å, 4 Mg at 2.14 Å
Volume 297.3 Å³ per formula unit, formation energy -93.29 eV per formula unit
Same arrangement of atoms: Mg14CuYO16, Mg14ZnNiO16, Mg14CdCoO16, Mg14FeVO16

Hf4CuP
Space group P4/mcc (No. 124), 12 atoms in the conventional cell
Cell: a = 6.420 Å, c = 5.237 Å
Hf ×8 at 0.6601 0.1540 0.5000; neighbours 2 P at 2.73 Å, 2 Cu at 2.78 Å, 11 Hf at 2.85–3.46 Å
Cu ×2 at 0.5000 0.5000 0.2500; neighbours 2 Cu at 2.62 Å, 8 Hf at 2.78 Å
P ×2 at 0.0000 0.0000 0.2500; neighbours 8 Hf at 2.73 Å
Volume 107.9 Å³ per formula unit, formation energy -3.45 eV per formula unit
Same arrangement of atoms: Zr4NiP, Hf4FeP, Zr4CoP, Hf4CoP

La2AgCd
Space group Fm-3m (No. 225), 16 atoms in the conventional cell
Cell: a = 7.695 Å
La ×8 at 0.2500 0.7500 0.2500; neighbours 4 Ag at 3.33 Å, 4 Cd at 3.33 Å, 6 La at 3.85 Å
Cd ×4 at 0.5000 0.0000 0.0000; neighbours 8 La at 3.33 Å
Ag ×4 at 0.5000 0.0000 0.5000; neighbours 8 La at 3.33 Å
Volume 113.9 Å³ per formula unit, formation energy -1.02 eV per formula unit
Same arrangement of atoms: NaAc2Sn, Tm2AgHg, Eu2PtAg, Y2ZnTl

Mn2F7
Space group Cc (No. 9), 36 atoms in the conventional cell
Cell: a = 5.050 Å, b = 9.569 Å, c = 9.747 Å, β = 102.73 °
Mn ×4 at 0.2967 0.5456 0.5820; neighbours 6 F at 1.71–2.15 Å
Mn ×4 at 0.7189 0.5116 0.9213; neighbours 6 F at 1.71–1.89 Å
F ×4 at 0.9995 0.5883 0.3921; neighbours 2 Mn at 1.78–2.15 Å
F ×4 at 0.9942 0.9500 0.7627; neighbours 2 Mn at 1.80–2.04 Å
F ×4 at 0.4307 0.5990 0.9787; neighbours 2 Mn at 1.87–1.92 Å
F ×4 at 0.9595 0.5599 0.0849; neighbours 2 Mn at 1.84–1.98 Å
F ×4 at 0.7063 0.8131 0.1686; neighbours 1 Mn at 1.71 Å
F ×4 at 0.5967 0.6343 0.5226; neighbours 2 Mn at 1.89–1.93 Å
F ×4 at 0.2974 0.8426 0.3371; neighbours 1 Mn at 1.71 Å
Volume 114.9 Å³ per formula unit, formation energy -21.90 eV per formula unit

Na8Sc2Ti2Si5SO24
Space group P1 (No. 1), 126 atoms in the conventional cell
Cell: a = 8.974 Å, b = 8.991 Å, c = 21.580 Å, α = 89.93 °, β = 89.81 °, γ = 60.08 °
Na: neighbours 6 to 8 O at 2.30–3.05 Å
Sc: neighbours 6 O at 1.95–2.35 Å
Ti: neighbours 6 O at 1.79–2.42 Å
Si: neighbours 4 O at 1.59–1.67 Å
S: neighbours 4 O at 1.46–1.48 Å
O: neighbours 0 to 1 Si at 1.59–1.67 Å, 0 to 1 Sc at 1.95–2.35 Å, 1 to 3 Na at 2.30–3.05 Å, 0 to 1 Ti at 1.79–2.42 Å, 0 to 1 S at 1.46–1.48 Å
Volume 503.1 Å³ per formula unit, formation energy -120.95 eV per formula unit

Ba2CeCrO6
Space group I4/mmm (No. 139), 20 atoms in the conventional cell
Cell: a = 5.836 Å, c = 8.332 Å
Ba ×4 at 0.5000 0.0000 0.7500; neighbours 12 O at 2.92–2.94 Å
Ce ×2 at 0.5000 0.5000 0.5000; neighbours 6 O at 2.18–2.22 Å
Cr ×2 at 0.0000 0.0000 0.5000; neighbours 6 O at 1.90–1.98 Å
O ×4 at 0.0000 0.0000 0.7381; neighbours 1 Cr at 1.98 Å, 1 Ce at 2.18 Å, 4 Ba at 2.92 Å
O ×8 at 0.2693 0.2693 0.0000; neighbours 1 Cr at 1.90 Å, 1 Ce at 2.22 Å, 4 Ba at 2.94 Å
Volume 141.9 Å³ per formula unit, formation energy -30.54 eV per formula unit
Same arrangement of atoms: K2LiPdF6, Sr2CoFeO6, Eu2SnNbO6, Sr2CeCrO6

* * *

# Relaxed crystal structures (±5 kJ/mol per atom)

CuMnVO4
Space group Cmcm (No. 63), 28 atoms in the conventional cell
Cell: a = 5.765 Å, b = 8.769 Å, c = 6.390 Å
Mn ×4 at 0.0000 0.5000 0.5000; neighbours 6 O at 2.16 Å
V ×4 at 0.0000 0.1417 0.7500; neighbours 4 O at 1.70–1.76 Å
Cu ×4 at 0.0000 0.8247 0.7500; neighbours 4 O at 1.95–2.25 Å
O ×8 at 0.0000 0.2549 0.9656; neighbours 1 V at 1.70 Å, 1 Cu at 1.95 Å, 1 Mn at 2.16 Å
O ×8 at 0.7531 0.0233 0.7500; neighbours 1 V at 1.76 Å, 2 Mn at 2.17 Å, 1 Cu at 2.25 Å
Volume 80.8 Å³ per formula unit, formation energy −1334 kJ/mol

Pd5H26C22O16
Space group P-1 (No. 2), 69 atoms in the conventional cell
Cell: a = 9.080 Å, b = 9.592 Å, c = 10.539 Å, α = 95.26 °, β = 112.78 °, γ = 113.92 °
H ×2 at 0.9057 0.5758 0.1667; neighbours 1 C at 1.09 Å
H ×2 at 0.9042 0.6583 0.3249; neighbours 1 C at 1.09 Å
H ×2 at 0.7151 0.5957 0.1535; neighbours 1 C at 1.09 Å
H ×2 at 0.0314 0.9328 0.4063; neighbours 1 C at 1.08 Å
H ×2 at 0.3270 0.3395 0.4401; neighbours 1 C at 1.09 Å
H ×2 at 0.1161 0.2807 0.4410; neighbours 1 C at 1.09 Å
H ×2 at 0.2572 0.2018 0.5351; neighbours 1 C at 1.09 Å
H ×2 at 0.4449 0.7747 0.4661; neighbours 1 C at 1.09 Å
H ×2 at 0.2158 0.6723 0.4364; neighbours 1 C at 1.09 Å
H ×2 at 0.2922 0.8510 0.3905; neighbours 1 C at 1.09 Å
H ×2 at 0.4179 0.5167 0.2891; neighbours 1 C at 1.09 Å
H ×2 at 0.1997 0.5069 0.2345; neighbours 1 C at 1.09 Å
H ×2 at 0.2480 0.4285 0.1080; neighbours 1 C at 1.09 Å
Pd ×1 at 0.0000 0.0000 0.0000; neighbours 4 O at 1.97 Å
Pd ×2 at 0.6730 0.0523 0.9311; neighbours 2 C at 1.97 Å, 2 O at 2.10 Å
Pd ×2 at 0.6755 0.9670 0.1656; neighbours 2 C at 1.97 Å, 2 O at 2.10 Å
C ×2 at 0.8634 0.6504 0.2118; neighbours 3 H at 1.09 Å, 1 C at 1.50 Å
C ×2 at 0.9430 0.8116 0.1909; neighbours 1 O at 1.27 Å, 2 C at 1.40–1.50 Å
C ×2 at 0.0222 0.9496 0.3040; neighbours 1 H at 1.08 Å, 2 C at 1.40 Å
C ×2 at 0.1173 0.1069 0.3032; neighbours 1 O at 1.27 Å, 2 C at 1.41–1.50 Å
C ×2 at 0.2122 0.2401 0.4396; neighbours 3 H at 1.09 Å, 1 C at 1.50 Å
C ×2 at 0.3876 0.8815 0.6159; neighbours 2 O at 1.26 Å, 1 C at 1.50 Å
C ×2 at 0.3328 0.7889 0.4676; neighbours 3 H at 1.09 Å, 1 C at 1.50 Å
C ×2 at 0.3764 0.6814 0.1743; neighbours 2 O at 1.26 Å, 1 C at 1.50 Å
C ×2 at 0.3070 0.5243 0.2054; neighbours 3 H at 1.09 Å, 1 C at 1.50 Å
C ×2 at 0.7959 0.1751 0.1354; neighbours 1 O at 1.16 Å, 2 Pd at 1.97 Å
C ×2 at 0.5998 0.8431 0.9708; neighbours 1 O at 1.15 Å, 2 Pd at 1.97 Å
O ×2 at 0.9281 0.8079 0.0652; neighbours 1 C at 1.27 Å, 1 Pd at 1.97 Å
O ×2 at 0.1265 0.1508 0.1951; neighbours 1 C at 1.27 Å, 1 Pd at 1.98 Å
O ×2 at 0.5482 0.9281 0.7112; neighbours 1 C at 1.26 Å, 1 Pd at 2.11 Å
O ×2 at 0.2678 0.9047 0.6326; neighbours 1 C at 1.27 Å, 1 Pd at 2.11 Å
O ×2 at 0.5429 0.7512 0.2042; neighbours 1 C at 1.27 Å, 1 Pd at 2.10 Å
O ×2 at 0.2631 0.7302 0.1189; neighbours 1 C at 1.26 Å, 1 Pd at 2.10 Å
O ×2 at 0.8849 0.3072 0.2047; neighbours 1 C at 1.16 Å
O ×2 at 0.5266 0.7104 0.9057; neighbours 1 C at 1.15 Å
Volume 739.3 Å³ per formula unit, formation energy −3318 kJ/mol

Al4B2O9
Space group P2/m (No. 10), 15 atoms in the conventional cell
Cell: a = 7.562 Å, b = 2.695 Å, c = 7.720 Å, β = 92.14 °
Al ×1 at 0.0000 0.0000 0.5000; neighbours 6 O at 1.81–2.09 Å
Al ×1 at 0.5000 0.0000 0.0000; neighbours 6 O at 1.84–1.87 Å
Al ×2 at 0.3462 0.5000 0.3359; neighbours 4 O at 1.69–1.75 Å
B ×2 at 0.2300 0.5000 0.7807; neighbours 3 O at 1.32–1.50 Å
O ×2 at 0.1635 0.0000 0.7239; neighbours 2 B at 1.50 Å, 1 Al at 2.09 Å
O ×2 at 0.6327 0.0000 0.8050; neighbours 3 Al at 1.74–1.84 Å
O ×1 at 0.5000 0.5000 0.5000; neighbours 2 Al at 1.69 Å
O ×2 at 0.3570 0.5000 0.9033; neighbours 1 B at 1.32 Å, 2 Al at 1.87 Å
O ×2 at 0.1318 0.5000 0.4156; neighbours 3 Al at 1.75–1.81 Å
Volume 157.2 Å³ per formula unit, formation energy −4390 kJ/mol

Na3MgCu2O4
Space group Cm (No. 8), 20 atoms in the conventional cell
Cell: a = 11.545 Å, b = 3.198 Å, c = 8.852 Å, β = 125.96 °
Na ×2 at 0.9081 0.5000 0.1584; neighbours 4 O at 2.25–2.58 Å
Na ×2 at 0.9016 0.0000 0.4644; neighbours 5 O at 2.34–2.50 Å
Na ×2 at 0.1391 0.5000 0.8220; neighbours 5 O at 2.30–2.73 Å
Mg ×2 at 0.1831 0.0000 0.5526; neighbours 4 O at 1.91–2.12 Å
Cu ×2 at 0.6543 0.5000 0.1275; neighbours 2 O at 1.77 Å
Cu ×2 at 0.3811 0.5000 0.7970; neighbours 4 O at 2.05–2.07 Å
O ×2 at 0.2979 0.0000 0.8477; neighbours 2 Cu at 2.05 Å, 1 Mg at 2.12 Å, 3 Na at 2.25–2.34 Å
O ×2 at 0.8938 0.5000 0.6582; neighbours 1 Mg at 2.03 Å, 2 Cu at 2.07 Å, 3 Na at 2.30–2.39 Å
O ×2 at 0.0710 0.5000 0.4701; neighbours 2 Mg at 1.91 Å, 4 Na at 2.25–2.73 Å
O ×2 at 0.7249 0.0000 0.1411; neighbours 2 Cu at 1.77 Å, 4 Na at 2.34–2.58 Å
Volume 132.3 Å³ per formula unit, formation energy −1353 kJ/mol

KPr3Te8
Space group P2_1/c (No. 14), 48 atoms in the conventional cell
Cell: a = 13.814 Å, b = 12.806 Å, c = 8.953 Å, β = 99.27 °
K ×4 at 0.4641 0.0907 0.7412; neighbours 8 Te at 3.52–3.66 Å, 2 Pr at 4.84–4.87 Å
Pr ×4 at 0.1515 0.0845 0.9190; neighbours 8 Te at 3.19–3.30 Å, 4 Pr at 4.25–4.59 Å, 1 K at 4.84 Å
Pr ×4 at 0.8502 0.5837 0.0944; neighbours 8 Te at 3.20–3.30 Å, 4 Pr at 4.25–4.59 Å, 1 K at 4.87 Å
Pr ×4 at 0.8452 0.2494 0.5868; neighbours 9 Te at 3.20–3.40 Å, 4 Pr at 4.27–4.48 Å
Te ×4 at 0.6682 0.7507 0.5422; neighbours 2 Te at 2.98–2.99 Å, 2 Pr at 3.25 Å, 2 K at 3.52 Å
Te ×4 at 0.0870 0.9145 0.1447; neighbours 5 Pr at 3.19–3.25 Å
Te ×4 at 0.0889 0.5798 0.1487; neighbours 5 Pr at 3.22–3.26 Å
Te ×4 at 0.6651 0.0805 0.5296; neighbours 2 Te at 2.83–3.25 Å, 2 Pr at 3.27 Å, 2 K at 3.53–3.61 Å
Te ×4 at 0.9160 0.7453 0.8543; neighbours 5 Pr at 3.22–3.26 Å
Te ×4 at 0.3409 0.7739 0.7098; neighbours 2 Te at 2.83 Å, 2 Pr at 3.40 Å, 1 K at 3.55 Å
Te ×4 at 0.3354 0.5812 0.4470; neighbours 2 Te at 2.83–3.26 Å, 2 Pr at 3.28 Å, 2 K at 3.53–3.60 Å
Te ×4 at 0.3321 0.0959 0.2082; neighbours 4 Te at 2.98–3.26 Å, 2 Pr at 3.30 Å, 1 K at 3.66 Å
Volume 390.8 Å³ per formula unit, formation energy −1539 kJ/mol

Ba2PdH4
Space group Pnma (No. 62), 28 atoms in the conventional cell
Cell: a = 7.957 Å, b = 5.718 Å, c = 10.084 Å
Ba ×4 at 0.3539 0.2500 0.9033; neighbours 11 H at 2.87–3.21 Å
Ba ×4 at 0.5139 0.2500 0.3334; neighbours 9 H at 2.72–2.91 Å
H ×4 at 0.6732 0.2500 0.0839; neighbours 1 Pd at 1.79 Å, 5 Ba at 2.82–3.13 Å
H ×4 at 0.9805 0.2500 0.8885; neighbours 1 Pd at 1.79 Å, 5 Ba at 2.82–3.11 Å
H ×8 at 0.6762 0.5068 0.8428; neighbours 1 Pd at 1.79 Å, 5 Ba at 2.72–3.21 Å
Pd ×4 at 0.7594 0.2500 0.9197; neighbours 4 H at 1.79 Å
Volume 114.7 Å³ per formula unit, formation energy −399 kJ/mol

* * *

# LiCuV4O12 polymorphs (±12 kJ/mol)

A) P1, 189.6 Å³ per formula unit, energy above the lowest 24.8 kJ/mol; a = 4.922 Å, b = 5.419 Å, c = 7.163 Å, α = 84.7 °, β = 88.4 °, γ = 85.2 °
   Li: 6 O at 1.95–2.23 Å
   V: 6 O at 1.62–2.48 Å
   Cu: 6 O at 1.92–2.04 Å
   O: 2 V at 1.62–2.48 Å, 0 to 1 Cu at 1.92–2.04 Å, 0 to 1 Li at 1.95–2.23 Å
B) C2, 231.6 Å³ per formula unit, energy above the lowest 0.0 kJ/mol; a = 9.784 Å, b = 8.704 Å, c = 5.812 Å, β = 110.6 °
   Li: 6 O at 2.01–2.34 Å
   V: 4 O at 1.62–1.79 Å
   Cu: 6 O at 1.95–1.99 Å
   O: 1 to 2 V at 1.62–1.79 Å, 0 to 1 Cu at 1.95–1.99 Å, 0 to 1 Li at 2.01–2.34 Å

* * *

# CuV2O6 polymorphs (±1.4 kcal/mol)

a) P-1, 98.8 Å³ per formula unit, energy above the lowest 0.0 kcal/mol; a = 3.542 Å, b = 4.833 Å, c = 6.509 Å, α = 70.5 °, β = 87.1 °, γ = 70.6 °
   V (0.179, 0.609, 0.658): 6 O at 1.66–2.66 Å
   Cu (0.000, 0.000, 0.000): 6 O at 1.91–2.47 Å
   O (0.028, 0.935, 0.726): 2 V at 1.69–2.66 Å, 1 Cu at 1.91 Å
   O (0.287, 0.312, 0.890): 1 V at 1.66 Å, 2 Cu at 2.01–2.47 Å
   O (0.310, 0.390, 0.431): 3 V at 1.85–2.04 Å
b) C2/m, 97.1 Å³ per formula unit, energy above the lowest 1.0 kcal/mol; a = 9.135 Å, b = 3.532 Å, c = 6.422 Å, β = 110.5 °
   V (0.693, 0.500, 0.157): 6 O at 1.65–2.58 Å
   Cu (0.500, 0.500, 0.500): 6 O at 1.88–2.23 Å
   O (0.530, 0.500, 0.224): 2 V at 1.70–2.58 Å, 1 Cu at 1.88 Å
   O (0.843, 0.500, 0.394): 1 V at 1.65 Å, 2 Cu at 2.23 Å
   O (0.807, 0.500, 0.933): 3 V at 1.86–2.05 Å
c) P-1, 98.6 Å³ per formula unit, energy above the lowest 0.0 kcal/mol; a = 3.542 Å, b = 4.834 Å, c = 6.501 Å, α = 70.4 °, β = 87.2 °, γ = 70.5 °
   V (0.181, 0.610, 0.657): 6 O at 1.66–2.64 Å
   Cu (0.000, 0.000, 0.000): 6 O at 1.90–2.46 Å
   O (0.030, 0.936, 0.725): 2 V at 1.69–2.64 Å, 1 Cu at 1.90 Å
   O (0.289, 0.312, 0.890): 1 V at 1.66 Å, 2 Cu at 2.02–2.46 Å
   O (0.312, 0.389, 0.431): 3 V at 1.86–2.04 Å